Crystal structures (computed, ±0.05 eV/atom)

HoAgTe2
Space group P-42_1m (No. 113), 8 atoms in the conventional cell
Cell: a = 7.046 Å, c = 4.580 Å
Ho ×2 at 0.5000 0.0000 0.1969; neighbours 6 Te at 3.00–3.09 Å, 4 Ag at 3.64 Å, 2 Ho at 4.58 Å
Ag ×2 at 0.5000 0.5000 0.0000; neighbours 4 Te at 2.87 Å, 4 Ho at 3.64 Å
Te ×4 at 0.7974 0.7026 0.2914; neighbours 2 Ag at 2.87 Å, 3 Ho at 3.00–3.09 Å
Volume 113.7 Å³ per formula unit, formation energy -1.093 eV/atom
Same arrangement of atoms: ErAgTe2, DyAgTe2, YAgTe2

Ho2AgTl
Space group Fm-3m (No. 225), 16 atoms in the conventional cell
Cell: a = 7.330 Å
Ho ×8 at 0.7500 0.2500 0.7500; neighbours 4 Ag at 3.17 Å, 4 Tl at 3.17 Å, 6 Ho at 3.67 Å
Tl ×4 at 0.0000 0.0000 0.0000; neighbours 8 Ho at 3.17 Å
Ag ×4 at 0.0000 0.5000 0.0000; neighbours 8 Ho at 3.17 Å
Volume 98.5 Å³ per formula unit, formation energy -0.419 eV/atom
Same arrangement of atoms: Ac2ZnSn, Ca2CdSn, Ac2GaSi, LiZnCd2

* * *

Crystal structures (±1.2 kcal/mol per atom)

### HoTmAg2
Space group Fm-3m (No. 225), 16 atoms in the conventional cell
Cell: a = 7.131 Å
Ho ×4 at 0.0000 0.0000 0.0000
Tm ×4 at 0.5000 0.0000 0.0000
Ag ×8 at 0.7500 0.7500 0.2500
Volume 90.6 Å³ per formula unit, formation energy -28 kcal/mol
Same arrangement of atoms: YAg2Al, Mg2IrPt, MgZrPt2, MgHf2Re

### AgI
Space group Pm-3m (No. 221), 2 atoms in the conventional cell
Cell: a = 3.769 Å
Ag ×1 at 0.5000 0.5000 0.5000
I ×1 at 0.0000 0.0000 0.0000
Volume 53.6 Å³ per formula unit, formation energy 0 kcal/mol
Same arrangement of atoms: FeCl, CsBr, NaCl, TlSe

### AgI
Space group I-4m2 (No. 119), 4 atoms in the conventional cell
Cell: a = 4.601 Å, c = 6.449 Å
Ag ×2 at 0.0000 0.0000 0.5000
I ×2 at 0.0000 0.5000 0.7500
Volume 68.3 Å³ per formula unit, formation energy -15 kcal/mol

### AgI
Space group P6_3mc (No. 186), 4 atoms in the conventional cell
Cell: a = 4.596 Å, c = 7.470 Å
Ag ×2 at 0.3333 0.6667 0.0015
I ×2 at 0.3333 0.6667 0.3783
Volume 68.3 Å³ per formula unit, formation energy -15 kcal/mol
Same arrangement of atoms: GaN, BP, PbC, CuH